# Crystal structures (calculated, ±0.7 kcal/mol per atom)

Ba5Os3NO18
Space group P1 (No. 1), 54 atoms in the conventional cell
Cell: a = 7.755 Å, b = 10.977 Å, c = 11.042 Å, α = 61.28 °, β = 89.92 °, γ = 89.78 °
Ba ×1 at 0.7482 0.9908 0.2842; neighbours 12 O at 2.67–3.61 Å
Ba ×1 at 0.2495 0.2726 0.9962; neighbours 12 O at 2.67–3.45 Å
Ba ×1 at 0.7387 0.2825 0.7163; neighbours 12 O at 2.68–3.55 Å
Ba ×1 at 0.2492 0.0057 0.7267; neighbours 12 O at 2.66–3.41 Å
Ba ×1 at 0.5097 0.6674 0.6694; neighbours 9 O at 2.69–2.84 Å
Ba ×1 at 0.2556 0.7315 0.2704; neighbours 12 O at 2.65–3.24 Å
Ba ×1 at 0.7463 0.7191 0.0077; neighbours 12 O at 2.67–3.48 Å
Ba ×1 at 0.5099 0.3323 0.3323; neighbours 9 O at 2.68–2.83 Å
Ba ×1 at 0.0107 0.6631 0.6711; neighbours 9 O at 2.69–2.88 Å
Ba ×1 at 0.0109 0.3294 0.3357; neighbours 9 O at 2.70–2.90 Å
Os ×1 at 0.2951 0.4022 0.5983; neighbours 5 O at 1.72–1.85 Å
Os ×1 at 0.2995 0.9982 0.3957; neighbours 5 O at 1.72–1.86 Å
Os ×1 at 0.8013 0.6133 0.3870; neighbours 5 O at 1.73–1.86 Å
Os ×1 at 0.2978 0.6069 0.0025; neighbours 5 O at 1.73–1.86 Å
Os ×1 at 0.7966 0.3817 0.0009; neighbours 5 O at 1.72–1.85 Å
Os ×1 at 0.7972 0.9993 0.6172; neighbours 5 O at 1.72–1.86 Å
N ×1 at 0.4378 0.0029 0.9974; neighbours 3 O at 1.25 Å
N ×1 at 0.9504 0.9979 0.9968; neighbours 3 O at 1.24 Å
O ×1 at 0.0763 0.0677 0.9289; neighbours 1 N at 1.25 Å, 3 Ba at 2.95–3.55 Å
O ×1 at 0.4405 0.1139 0.8866; neighbours 1 N at 1.25 Å, 3 Ba at 2.95–3.00 Å
O ×1 at 0.2571 0.4220 0.1287; neighbours 1 Os at 1.86 Å, 3 Ba at 2.67–2.78 Å
O ×1 at 0.4523 0.8668 0.4027; neighbours 1 Os at 1.84 Å, 3 Ba at 2.67–2.96 Å
O ×1 at 0.7597 0.5595 0.5715; neighbours 1 Os at 1.86 Å, 3 Ba at 2.68–2.75 Å
O ×1 at 0.7690 0.1248 0.4312; neighbours 1 Os at 1.86 Å, 3 Ba at 2.67–2.83 Å
O ×1 at 0.6119 0.2969 0.9974; neighbours 1 Os at 1.72 Å, 3 Ba at 2.83–3.49 Å
O ×1 at 0.9688 0.9019 0.1170; neighbours 1 N at 1.24 Å, 3 Ba at 2.87–3.29 Å
O ×1 at 0.7622 0.4278 0.4406; neighbours 1 Os at 1.85 Å, 3 Ba at 2.68–2.75 Å
O ×1 at 0.7729 0.4393 0.1322; neighbours 1 Os at 1.85 Å, 3 Ba at 2.70–2.82 Å
O ×1 at 0.4509 0.5992 0.1327; neighbours 1 Os at 1.84 Å, 3 Ba at 2.67–2.97 Å
O ×1 at 0.1260 0.9957 0.2997; neighbours 1 Os at 1.72 Å, 3 Ba at 2.94–3.41 Å
O ×1 at 0.4285 0.8901 0.9965; neighbours 1 N at 1.25 Å, 3 Ba at 2.96–3.06 Å
O ×1 at 0.9389 0.2451 0.1286; neighbours 1 Os at 1.85 Å, 3 Ba at 2.76–2.90 Å
O ×1 at 0.2571 0.5504 0.8717; neighbours 1 Os at 1.85 Å, 3 Ba at 2.68–2.78 Å
O ×1 at 0.2592 0.8716 0.5799; neighbours 1 Os at 1.86 Å, 3 Ba at 2.66–2.79 Å
O ×1 at 0.9509 0.6058 0.2620; neighbours 1 Os at 1.83 Å, 3 Ba at 2.76–2.93 Å
O ×1 at 0.9428 0.1311 0.6166; neighbours 1 Os at 1.84 Å, 3 Ba at 2.72–2.87 Å
O ×1 at 0.6125 0.0033 0.7018; neighbours 1 Os at 1.72 Å, 3 Ba at 2.83–3.48 Å
O ×1 at 0.9523 0.7359 0.3972; neighbours 1 Os at 1.83 Å, 3 Ba at 2.75–2.92 Å
O ×1 at 0.4501 0.7282 0.8744; neighbours 1 Os at 1.83 Å, 3 Ba at 2.69–3.09 Å
O ×1 at 0.8017 0.0226 0.9453; neighbours 1 N at 1.26 Å, 3 Ba at 2.80–3.61 Å
O ×1 at 0.1083 0.3204 0.6796; neighbours 1 Os at 1.72 Å, 3 Ba at 2.90–3.45 Å
O ×1 at 0.4499 0.1266 0.2721; neighbours 1 Os at 1.84 Å, 3 Ba at 2.68–3.09 Å
O ×1 at 0.9419 0.3799 0.8700; neighbours 1 Os at 1.84 Å, 3 Ba at 2.73–2.88 Å
O ×1 at 0.4380 0.4009 0.7318; neighbours 1 Os at 1.84 Å, 3 Ba at 2.71–2.95 Å
O ×1 at 0.6299 0.7128 0.2887; neighbours 1 Os at 1.73 Å, 3 Ba at 2.91–3.20 Å
O ×1 at 0.2685 0.4567 0.4125; neighbours 1 Os at 1.85 Å, 3 Ba at 2.65–2.80 Å
O ×1 at 0.4401 0.2692 0.5986; neighbours 1 Os at 1.84 Å, 3 Ba at 2.70–2.94 Å
O ×1 at 0.7731 0.8668 0.5605; neighbours 1 Os at 1.85 Å, 3 Ba at 2.68–2.81 Å
O ×1 at 0.9396 0.8709 0.7525; neighbours 1 Os at 1.85 Å, 3 Ba at 2.77–2.91 Å
O ×1 at 0.2609 0.1304 0.4514; neighbours 1 Os at 1.85 Å, 3 Ba at 2.67–2.76 Å
O ×1 at 0.7696 0.5686 0.8757; neighbours 1 Os at 1.85 Å, 3 Ba at 2.68–2.84 Å
O ×1 at 0.1263 0.7065 0.0046; neighbours 1 Os at 1.73 Å, 3 Ba at 2.95–3.38 Å
O ×1 at 0.4379 0.0048 0.1096; neighbours 1 N at 1.25 Å, 3 Ba at 2.96–3.04 Å
O ×1 at 0.2702 0.5891 0.5436; neighbours 1 Os at 1.85 Å, 3 Ba at 2.65–2.79 Å
Volume 412.2 Å³ per formula unit, formation energy -1161 kcal/mol

BaP3NO10
Space group P2_1/c (No. 14), 60 atoms in the conventional cell
Cell: a = 7.517 Å, b = 12.447 Å, c = 11.805 Å, β = 104.56 °
Ba ×4 at 0.1795 0.4244 0.8888; neighbours 7 O at 2.60–3.23 Å
P ×4 at 0.7130 0.3286 0.9346; neighbours 4 O at 1.47–1.63 Å
P ×4 at 0.8411 0.3677 0.5676; neighbours 4 O at 1.45–1.60 Å
P ×4 at 0.9046 0.1672 0.8404; neighbours 4 O at 1.46–1.64 Å
N ×4 at 0.5436 0.4607 0.4914; neighbours 1 N at 1.22 Å, 1 O at 1.40 Å
O ×4 at 0.8750 0.0935 0.9497; neighbours 2 P at 1.55–1.64 Å
O ×4 at 0.7379 0.2521 0.8313; neighbours 2 P at 1.59–1.62 Å
O ×4 at 0.7373 0.2588 0.5406; neighbours 2 P at 1.56–1.63 Å
O ×4 at 0.5237 0.3695 0.9115; neighbours 1 P at 1.47 Å, 1 Ba at 2.62 Å
O ×4 at 0.8665 0.4072 0.9659; neighbours 1 P at 1.49 Å, 2 Ba at 2.74–2.78 Å
O ×4 at 0.9959 0.3684 0.6701; neighbours 1 P at 1.45 Å, 1 Ba at 2.70 Å
O ×4 at 0.6916 0.4514 0.5906; neighbours 1 N at 1.40 Å, 1 P at 1.60 Å
O ×4 at 0.0829 0.2218 0.8827; neighbours 1 P at 1.47 Å, 1 Ba at 2.62 Å
O ×4 at 0.8579 0.0991 0.7360; neighbours 1 P at 1.46 Å, 1 Ba at 2.60 Å
O ×4 at 0.3373 0.2370 0.6044; neighbours 1 Ba at 3.23 Å
Volume 267.3 Å³ per formula unit, formation energy -678 kcal/mol

BaN2S2O6
Space group Pna2_1 (No. 33), 44 atoms in the conventional cell
Cell: a = 10.536 Å, b = 13.628 Å, c = 4.746 Å
Ba ×4 at 0.1879 0.3198 0.0186; neighbours 10 O at 2.67–3.11 Å, 1 N at 3.19 Å
S ×4 at 0.9662 0.1904 0.4363; neighbours 3 O at 1.45 Å, 1 N at 1.68 Å
S ×4 at 0.1637 0.5570 0.5785; neighbours 3 O at 1.44 Å, 1 N at 1.67 Å
N ×4 at 0.0031 0.0778 0.5529; neighbours 1 S at 1.68 Å
N ×4 at 0.1708 0.5511 0.9289; neighbours 1 S at 1.67 Å, 1 Ba at 3.19 Å
O ×4 at 0.8449 0.2147 0.5615; neighbours 1 S at 1.45 Å, 2 Ba at 2.77–3.10 Å
O ×4 at 0.9581 0.1823 0.1315; neighbours 1 S at 1.45 Å, 2 Ba at 2.90–3.11 Å
O ×4 at 0.0713 0.2522 0.5255; neighbours 1 S at 1.45 Å, 2 Ba at 2.80–2.85 Å
O ×4 at 0.2627 0.6258 0.5054; neighbours 1 S at 1.44 Å, 1 Ba at 2.70 Å
O ×4 at 0.0368 0.5889 0.5104; neighbours 1 S at 1.44 Å, 1 Ba at 2.67 Å
O ×4 at 0.6908 0.0446 0.5042; neighbours 1 S at 1.46 Å, 2 Ba at 2.95–3.06 Å
Volume 170.4 Å³ per formula unit, formation energy -250 kcal/mol

Ba3Si6N4O9
Space group P3 (No. 143), 22 atoms in the conventional cell
Cell: a = 7.224 Å, c = 6.749 Å
Ba ×1 at 0.6667 0.3333 0.6906; neighbours 9 O at 2.70–3.27 Å
Ba ×1 at 0.3333 0.6667 0.5582; neighbours 6 O at 2.69–2.82 Å, 5 N at 3.13–3.67 Å
Ba ×1 at 0.0000 0.0000 0.7477; neighbours 6 O at 2.68–2.81 Å, 3 N at 3.42 Å
Si ×3 at 0.7836 0.7394 0.2569; neighbours 2 O at 1.59–1.65 Å, 2 N at 1.73–1.75 Å
Si ×3 at 0.3736 0.4532 0.0436; neighbours 2 O at 1.59–1.65 Å, 2 N at 1.73 Å
N ×1 at 0.3333 0.6667 0.0941; neighbours 3 Si at 1.74 Å, 2 Ba at 3.13–3.62 Å
N ×3 at 0.2027 0.2420 0.1934; neighbours 3 Si at 1.73–1.75 Å, 2 Ba at 3.42–3.67 Å
O ×3 at 0.6262 0.5482 0.1025; neighbours 2 Si at 1.65 Å, 1 Ba at 3.27 Å
O ×3 at 0.3413 0.3860 0.8156; neighbours 1 Si at 1.59 Å, 3 Ba at 2.68–2.70 Å
O ×3 at 0.9567 0.2765 0.4839; neighbours 1 Si at 1.59 Å, 3 Ba at 2.71–2.82 Å
Volume 305.0 Å³ per formula unit, formation energy -1381 kcal/mol

Ba3Si6N2O12
Space group P-3 (No. 147), 23 atoms in the conventional cell
Cell: a = 7.477 Å, c = 6.444 Å
Ba ×2 at 0.3333 0.6667 0.1039; neighbours 9 O at 2.81–3.18 Å, 2 N at 2.97–3.47 Å
Ba ×1 at 0.0000 0.0000 0.0000; neighbours 12 O at 2.73–3.51 Å
Si ×6 at 0.4062 0.2357 0.3890; neighbours 3 O at 1.58–1.65 Å, 1 N at 1.73 Å
N ×2 at 0.3333 0.6667 0.5652; neighbours 3 Si at 1.73 Å, 2 Ba at 2.97–3.47 Å
O ×6 at 0.6400 0.6993 0.8292; neighbours 1 Si at 1.58 Å, 3 Ba at 2.73–2.87 Å
O ×6 at 0.6981 0.0159 0.5914; neighbours 2 Si at 1.64 Å, 2 Ba at 3.18–3.51 Å
Volume 312.0 Å³ per formula unit, formation energy -1619 kcal/mol

BaSi2N2O2
Space group Cmc2_1 (No. 36), 28 atoms in the conventional cell
Cell: a = 14.324 Å, b = 5.298 Å, c = 4.815 Å
Ba ×4 at 0.5000 0.7570 0.7810; neighbours 8 O at 2.74–2.97 Å, 2 N at 3.24 Å
Si ×8 at 0.6993 0.6630 0.2269; neighbours 1 O at 1.61 Å, 3 N at 1.73 Å
N ×8 at 0.7804 0.8671 0.3717; neighbours 3 Si at 1.73 Å, 1 Ba at 3.24 Å
O ×8 at 0.5927 0.7422 0.2828; neighbours 1 Si at 1.61 Å, 4 Ba at 2.74–2.97 Å
Volume 91.4 Å³ per formula unit, formation energy -377 kcal/mol

BaSrSi4N4O4
Space group P1 (No. 1), 28 atoms in the conventional cell
Cell: a = 7.249 Å, b = 7.252 Å, c = 7.262 Å, α = 80.87 °, β = 80.79 °, γ = 82.11 °
Ba ×1 at 0.2991 0.2959 0.1355; neighbours 7 O at 2.58–3.29 Å, 2 N at 3.00–3.66 Å
Ba ×1 at 0.7739 0.2861 0.2422; neighbours 7 O at 2.59–3.34 Å, 2 N at 3.01–3.70 Å
Sr ×1 at 0.2666 0.7623 0.2569; neighbours 7 O at 2.50–3.12 Å, 1 N at 2.96 Å
Sr ×1 at 0.8066 0.8151 0.1239; neighbours 7 O at 2.51–3.06 Å, 1 N at 2.95 Å
Si ×1 at 0.5690 0.6351 0.7991; neighbours 1 O at 1.61 Å, 3 N at 1.73–1.76 Å
Si ×1 at 0.3481 0.4098 0.5987; neighbours 1 O at 1.60 Å, 3 N at 1.73 Å
Si ×1 at 0.4410 0.0053 0.5823; neighbours 1 O at 1.61 Å, 3 N at 1.73–1.76 Å
Si ×1 at 0.6683 0.2249 0.7816; neighbours 1 O at 1.60 Å, 3 N at 1.73 Å
Si ×1 at 0.1666 0.7307 0.7898; neighbours 1 O at 1.60 Å, 3 N at 1.73 Å
Si ×1 at 0.8486 0.9073 0.5879; neighbours 1 O at 1.60 Å, 3 N at 1.73 Å
Si ×1 at 0.0667 0.1335 0.7903; neighbours 1 O at 1.61 Å, 3 N at 1.73 Å
Si ×1 at 0.9435 0.5106 0.5857; neighbours 1 O at 1.61 Å, 3 N at 1.73–1.75 Å
N ×1 at 0.3889 0.8038 0.7343; neighbours 3 Si at 1.73 Å
N ×1 at 0.7715 0.6875 0.6491; neighbours 3 Si at 1.73 Å
N ×1 at 0.1519 0.5698 0.6415; neighbours 3 Si at 1.73–1.75 Å, 1 Sr at 2.96 Å
N ×1 at 0.5049 0.4224 0.7533; neighbours 3 Si at 1.74–1.76 Å, 1 Ba at 3.00 Å
N ×1 at 0.2736 0.1875 0.6476; neighbours 3 Si at 1.74 Å, 1 Ba at 3.66 Å
N ×1 at 0.6532 0.0727 0.6226; neighbours 3 Si at 1.74–1.76 Å, 1 Ba at 3.01 Å
N ×1 at 0.8881 0.3034 0.7252; neighbours 3 Si at 1.73 Å, 1 Ba at 3.70 Å
N ×1 at 0.0043 0.9242 0.7416; neighbours 3 Si at 1.73 Å, 1 Sr at 2.95 Å
O ×1 at 0.4558 0.9805 0.3634; neighbours 1 Si at 1.61 Å, 2 Sr at 2.51–3.06 Å, 2 Ba at 2.82–3.34 Å
O ×1 at 0.6386 0.1239 0.9954; neighbours 1 Si at 1.60 Å, 1 Sr at 2.51 Å, 2 Ba at 2.67–2.72 Å
O ×1 at 0.1286 0.6456 0.0083; neighbours 1 Si at 1.60 Å, 2 Sr at 2.50–2.56 Å, 1 Ba at 2.75 Å
O ×1 at 0.9740 0.4997 0.3631; neighbours 1 Si at 1.61 Å, 2 Ba at 2.59–3.01 Å, 2 Sr at 2.89–2.97 Å
O ×1 at 0.4391 0.4512 0.3824; neighbours 1 Si at 1.60 Å, 1 Sr at 2.53 Å, 2 Ba at 2.66–2.68 Å
O ×1 at 0.0790 0.1078 0.0121; neighbours 1 Si at 1.61 Å, 2 Ba at 2.58–2.84 Å, 2 Sr at 3.03–3.12 Å
O ×1 at 0.5910 0.6182 0.0190; neighbours 1 Si at 1.61 Å, 2 Sr at 2.53–2.86 Å, 2 Ba at 2.96–3.29 Å
O ×1 at 0.9445 0.9350 0.3719; neighbours 1 Si at 1.60 Å, 2 Sr at 2.51–2.57 Å, 1 Ba at 2.77 Å
Volume 184.8 Å³ per formula unit, formation energy -754 kcal/mol

Ba3SrSi8N8O8
Space group P1 (No. 1), 28 atoms in the conventional cell
Cell: a = 4.781 Å, b = 5.463 Å, c = 14.254 Å, α = 91.19 °, β = 90.27 °, γ = 90.01 °
Ba ×1 at 0.7051 0.2559 0.5222; neighbours 7 O at 2.66–3.13 Å, 2 N at 3.14–3.59 Å
Ba ×1 at 0.2044 0.7427 0.4777; neighbours 7 O at 2.66–3.08 Å, 2 N at 3.16–3.55 Å
Ba ×1 at 0.2061 0.2460 0.0257; neighbours 7 O at 2.59–3.15 Å, 2 N at 3.14–3.53 Å
Sr ×1 at 0.7135 0.7684 0.9706; neighbours 7 O at 2.50–3.20 Å, 1 N at 2.99 Å
Si ×1 at 0.7483 0.5612 0.2956; neighbours 1 O at 1.61 Å, 3 N at 1.72–1.74 Å
Si ×1 at 0.2577 0.4352 0.7043; neighbours 1 O at 1.61 Å, 3 N at 1.73 Å
Si ×1 at 0.2588 0.9392 0.8000; neighbours 1 O at 1.61 Å, 3 N at 1.73–1.74 Å
Si ×1 at 0.7477 0.0539 0.2000; neighbours 1 O at 1.61 Å, 3 N at 1.73 Å
Si ×1 at 0.2473 0.7492 0.1962; neighbours 1 O at 1.61 Å, 3 N at 1.73–1.75 Å
Si ×1 at 0.7609 0.2553 0.8047; neighbours 1 O at 1.61 Å, 3 N at 1.73–1.76 Å
Si ×1 at 0.7588 0.7479 0.7003; neighbours 1 O at 1.61 Å, 3 N at 1.73–1.75 Å
Si ×1 at 0.2499 0.2527 0.3003; neighbours 1 O at 1.61 Å, 3 N at 1.73–1.75 Å
N ×1 at 0.1128 0.7230 0.7243; neighbours 3 Si at 1.73 Å, 1 Ba at 3.55 Å
N ×1 at 0.6008 0.2757 0.2728; neighbours 3 Si at 1.73 Å, 1 Ba at 3.59 Å
N ×1 at 0.5991 0.7726 0.2228; neighbours 3 Si at 1.72 Å
N ×1 at 0.1137 0.2250 0.7795; neighbours 3 Si at 1.73 Å, 1 Ba at 3.53 Å
N ×1 at 0.1032 0.5355 0.2716; neighbours 3 Si at 1.74 Å, 1 Ba at 3.16 Å
N ×1 at 0.6144 0.4625 0.7270; neighbours 3 Si at 1.74 Å, 1 Ba at 3.14 Å
N ×1 at 0.6168 0.9648 0.7791; neighbours 3 Si at 1.74–1.76 Å, 1 Sr at 2.99 Å
N ×1 at 0.1016 0.0335 0.2256; neighbours 3 Si at 1.73 Å, 1 Ba at 3.14 Å
O ×1 at 0.7020 0.6351 0.4043; neighbours 1 Si at 1.61 Å, 3 Ba at 2.66–2.69 Å
O ×1 at 0.2049 0.3578 0.5963; neighbours 1 Si at 1.61 Å, 3 Ba at 2.66–2.73 Å
O ×1 at 0.2088 0.8663 0.9072; neighbours 1 Si at 1.61 Å, 2 Sr at 2.60–2.63 Å, 1 Ba at 2.65 Å
O ×1 at 0.7017 0.1086 0.0907; neighbours 1 Si at 1.61 Å, 1 Sr at 2.50 Å, 2 Ba at 2.65–2.70 Å
O ×1 at 0.1898 0.6955 0.0867; neighbours 1 Si at 1.61 Å, 2 Ba at 2.59–3.15 Å, 2 Sr at 2.84–3.04 Å
O ×1 at 0.7095 0.3308 0.9130; neighbours 1 Si at 1.61 Å, 2 Sr at 2.51–3.20 Å, 2 Ba at 2.90–2.94 Å
O ×1 at 0.7008 0.8024 0.5916; neighbours 1 Si at 1.61 Å, 4 Ba at 2.69–3.13 Å
O ×1 at 0.2020 0.2031 0.4099; neighbours 1 Si at 1.61 Å, 4 Ba at 2.71–3.08 Å
Volume 372.2 Å³ per formula unit, formation energy -1506 kcal/mol